## Crystal structures (computed, ±0.05 eV/atom)

ZnO2
Space group P2_1/c (No. 14), 12 atoms in the conventional cell
Cell: a = 3.395 Å, b = 5.404 Å, c = 6.973 Å, β = 90.21 °
Zn ×4 at 0.7544 0.5926 0.1561
O ×4 at 0.3539 0.9401 0.0143
O ×4 at 0.7557 0.6001 0.8432
Volume 32.0 Å³ per formula unit, formation energy -0.867 eV/atom

Rb3Rh
Space group I4/mmm (No. 139), 8 atoms in the conventional cell
Cell: a = 5.870 Å, c = 8.438 Å
Rb ×4 at 0.5000 0.0000 0.7500
Rb ×2 at 0.0000 0.0000 0.5000
Rh ×2 at 0.0000 0.0000 0.0000
Volume 145.4 Å³ per formula unit, formation energy 0.696 eV/atom
Same arrangement of atoms: Rb3Nb

YFe3O6
Space group P-3m1 (No. 164), 40 atoms in the conventional cell
Cell: a = 6.170 Å, c = 14.878 Å
Y ×2 at 0.3333 0.6667 0.4392
Y ×2 at 0.0000 0.0000 0.1301
Fe ×6 at 0.1704 0.8296 0.6683
Fe ×3 at 0.5000 0.5000 0.0000
Fe ×1 at 0.0000 0.0000 0.5000
Fe ×2 at 0.6667 0.3333 0.1727
O ×2 at 0.3333 0.6667 0.5854
O ×2 at 0.0000 0.0000 0.2703
O ×2 at 0.6667 0.3333 0.9391
O ×6 at 0.2828 0.1414 0.5870
O ×6 at 0.9553 0.4777 0.2622
O ×6 at 0.6262 0.8131 0.9190
Volume 122.6 Å³ per formula unit, formation energy -2.108 eV/atom
Same arrangement of atoms: AlCr3O6

---

## Crystal structures (±0.05 eV per atom)

InSb2S4Cl
Space group C2/m (No. 12), 32 atoms in the conventional cell
Cell: a = 19.793 Å, b = 3.824 Å, c = 11.408 Å, β = 118.32 °
In ×4; neighbours 4 S at 2.52–2.58 Å, 2 Cl at 2.67 Å
Sb ×4; neighbours 3 S at 2.47–2.57 Å
Sb ×4; neighbours 5 S at 2.47–2.85 Å
S ×4; neighbours 3 In at 2.52–2.58 Å
S ×4; neighbours 3 Sb at 2.47–2.85 Å
S ×4; neighbours 2 Sb at 2.57 Å, 1 In at 2.57 Å
S ×4; neighbours 3 Sb at 2.47–2.65 Å
Cl ×4; neighbours 2 In at 2.67 Å
Volume 190.1 Å³ per formula unit, formation energy -4.67 eV per formula unit

Ce6B2C3Br3
Space group P2/m (No. 10), 14 atoms in the conventional cell
Cell: a = 8.617 Å, b = 3.752 Å, c = 10.198 Å, β = 113.34 °
Ce ×2; neighbours 3 C at 2.40–2.58 Å, 3 Br at 3.16 Å
Ce ×2; neighbours 2 C at 2.60 Å, 4 B at 2.72–2.91 Å, 3 Br at 3.22–3.27 Å
Ce ×2; neighbours 3 C at 2.59–2.62 Å, 2 B at 2.93 Å, 2 Br at 3.17 Å
B ×2; neighbours 1 C at 1.52 Å, 1 B at 1.67 Å, 6 Ce at 2.72–2.93 Å
C ×2; neighbours 1 B at 1.52 Å, 5 Ce at 2.40–2.60 Å
C ×1; neighbours 6 Ce at 2.58–2.62 Å
Br ×2; neighbours 5 Ce at 3.17–3.22 Å
Br ×1; neighbours 6 Ce at 3.16–3.27 Å
Volume 302.7 Å³ per formula unit, formation energy -14.75 eV per formula unit

FeOF
Space group Pm (No. 6), 24 atoms in the conventional cell
Cell: a = 9.227 Å, b = 3.020 Å, c = 9.245 Å, β = 90.31 °
Fe ×1; neighbours 3 O at 1.89 Å, 3 F at 2.07–2.10 Å
Fe ×1; neighbours 2 O at 1.88 Å, 4 F at 2.00 Å
Fe ×1; neighbours 3 O at 1.84–1.90 Å, 3 F at 2.11–2.16 Å
Fe ×1; neighbours 3 O at 1.89 Å, 3 F at 2.08 Å
Fe ×1; neighbours 3 O at 1.89 Å, 3 F at 2.07–2.10 Å
Fe ×1; neighbours 4 O at 1.95 Å, 2 F at 2.05–2.07 Å
Fe ×1; neighbours 3 O at 1.89–1.91 Å, 3 F at 2.06–2.08 Å
Fe ×1; neighbours 3 O at 1.83–1.90 Å, 3 F at 2.10–2.19 Å
O ×1; neighbours 3 Fe at 1.89 Å
O ×1; neighbours 3 Fe at 1.89 Å
O ×1; neighbours 3 Fe at 1.88–1.90 Å
O ×1; neighbours 3 Fe at 1.84–1.96 Å
O ×1; neighbours 3 Fe at 1.89 Å
O ×1; neighbours 3 Fe at 1.83–1.95 Å
O ×1; neighbours 3 Fe at 1.89 Å
O ×1; neighbours 3 Fe at 1.88–1.91 Å
F ×1; neighbours 3 Fe at 2.00–2.16 Å
F ×1; neighbours 3 Fe at 2.07–2.11 Å
F ×1; neighbours 3 Fe at 2.07 Å
F ×1; neighbours 3 Fe at 2.08–2.10 Å
F ×1; neighbours 3 Fe at 2.05 Å
F ×1; neighbours 3 Fe at 2.07–2.10 Å
F ×1; neighbours 3 Fe at 2.08–2.10 Å
F ×1; neighbours 3 Fe at 2.01–2.19 Å
Volume 32.2 Å³ per formula unit, formation energy -6.26 eV per formula unit

Sm3Bi5O12
Space group P1 (No. 1), 40 atoms in the conventional cell
Cell: a = 9.522 Å, b = 9.578 Å, c = 9.579 Å, α = 110.19 °, β = 109.43 °, γ = 108.66 °
Sm ×1; neighbours 6 O at 2.28–2.38 Å
Sm ×1; neighbours 6 O at 2.25–2.44 Å
Sm ×1; neighbours 6 O at 2.26–2.44 Å
Sm ×1; neighbours 6 O at 2.24–2.55 Å
Sm ×1; neighbours 6 O at 2.22–2.43 Å
Sm ×1; neighbours 6 O at 2.28–2.45 Å
Bi ×1; neighbours 4 O at 2.09–2.39 Å
Bi ×1; neighbours 6 O at 2.15–2.61 Å
Bi ×1; neighbours 6 O at 2.12–2.84 Å
Bi ×1; neighbours 6 O at 2.19–2.63 Å
Bi ×1; neighbours 6 O at 2.09–2.84 Å
Bi ×1; neighbours 4 O at 2.06–2.50 Å
Bi ×1; neighbours 4 O at 2.06–2.47 Å
Bi ×1; neighbours 6 O at 2.19–2.73 Å
Bi ×1; neighbours 5 O at 2.12–2.73 Å
Bi ×1; neighbours 5 O at 2.10–2.91 Å
O ×1; neighbours 2 Bi at 2.19–2.50 Å, 2 Sm at 2.34–2.45 Å
O ×1; neighbours 2 Bi at 2.32 Å, 2 Sm at 2.36–2.44 Å
O ×1; neighbours 2 Sm at 2.28–2.40 Å, 2 Bi at 2.32–2.38 Å
O ×1; neighbours 1 Bi at 2.18 Å, 2 Sm at 2.34–2.42 Å
O ×1; neighbours 3 Bi at 2.09–2.63 Å, 1 Sm at 2.40 Å
O ×1; neighbours 2 Bi at 2.10–2.46 Å, 1 Sm at 2.24 Å
O ×1; neighbours 2 Bi at 2.28–2.54 Å, 2 Sm at 2.30–2.35 Å
O ×1; neighbours 2 Bi at 2.06–2.68 Å, 1 Sm at 2.22 Å
O ×1; neighbours 3 Bi at 2.19–2.84 Å, 1 Sm at 2.30 Å
O ×1; neighbours 3 Bi at 2.15–2.84 Å, 1 Sm at 2.36 Å
O ×1; neighbours 3 Sm at 2.26–2.30 Å, 1 Bi at 2.61 Å
O ×1; neighbours 3 Bi at 2.24–2.61 Å, 1 Sm at 2.33 Å
O ×1; neighbours 2 Bi at 2.17–2.27 Å, 1 Sm at 2.29 Å
O ×1; neighbours 2 Bi at 2.12–2.50 Å, 2 Sm at 2.38–2.43 Å
O ×1; neighbours 2 Bi at 2.09–2.73 Å, 1 Sm at 2.32 Å
O ×1; neighbours 3 Bi at 2.30–2.35 Å, 1 Sm at 2.39 Å
O ×1; neighbours 1 Bi at 2.10 Å, 2 Sm at 2.25–2.36 Å
O ×1; neighbours 2 Bi at 2.16–2.64 Å, 2 Sm at 2.33–2.42 Å
O ×1; neighbours 3 Bi at 2.16–2.91 Å, 1 Sm at 2.55 Å
O ×1; neighbours 2 Bi at 2.14–2.29 Å, 1 Sm at 2.28 Å
O ×1; neighbours 1 Bi at 2.26 Å, 3 Sm at 2.34–2.41 Å
O ×1; neighbours 3 Bi at 2.12–2.78 Å, 1 Sm at 2.44 Å
O ×1; neighbours 2 Bi at 2.06–2.73 Å, 1 Sm at 2.24 Å
O ×1; neighbours 3 Bi at 2.15–2.53 Å, 1 Sm at 2.38 Å
Volume 336.8 Å³ per formula unit, formation energy -41.92 eV per formula unit

LiMg2
Space group P-6m2 (No. 187), 6 atoms in the conventional cell
Cell: a = 3.149 Å, c = 15.170 Å
Li ×2; neighbours 6 Mg at 3.07–3.10 Å, 6 Li at 3.15 Å
Mg ×1; neighbours 12 Mg at 3.15–3.18 Å
Mg ×2; neighbours 3 Li at 3.07 Å, 9 Mg at 3.15–3.18 Å
Mg ×1; neighbours 6 Li at 3.10 Å, 6 Mg at 3.15 Å
Volume 65.1 Å³ per formula unit, formation energy -0.06 eV per formula unit

CePt4Ga
Space group P-6m2 (No. 187), 6 atoms in the conventional cell
Cell: a = 5.454 Å, c = 4.196 Å
Ce ×1; neighbours 15 Pt at 3.15–3.44 Å, 3 Ga at 3.15 Å, 2 Ce at 4.20 Å
Ga ×1; neighbours 9 Pt at 2.62–3.15 Å, 3 Ce at 3.15 Å
Pt ×1; neighbours 6 Pt at 2.63 Å, 3 Ga at 3.15 Å, 3 Ce at 3.15 Å
Pt ×3; neighbours 2 Ga at 2.62 Å, 6 Pt at 2.63–2.75 Å, 4 Ce at 3.44 Å
Volume 108.1 Å³ per formula unit, formation energy -4.87 eV per formula unit